# APaO4, A = Ce, Pr, Nd, Gd and Ho, space group I4_1/amd (No. 141) (calculated, ±0.04 eV per atom)

| compound | a (Å) | c (Å) | A–O distance (Å) | energy of formation (eV per formula unit) |
| --- | --- | --- | --- | --- |
| CePaO4 | 5.488 | 10.807 | 2.43 | -24.19 |
| PrPaO4 | 5.468 | 10.789 | 2.42 | -24.15 |
| NdPaO4 | 5.447 | 10.770 | 2.41 | -24.22 |
| GdPaO4 | 5.385 | 10.713 | 2.37 | -24.31 |
| HoPaO4 | 5.336 | 10.660 | 2.34 | -24.51 |